Relaxed crystal structures (calculated, machine-learned potential, ±0.03 eV/atom)

LaSmI4
Space group C2/c (No. 15), 24 atoms in the conventional cell
Cell: a = 10.120 Å, b = 14.623 Å, c = 7.397 Å, β = 124.61 °
La ×4; neighbours 8 I at 3.28–3.38 Å
Sm ×4; neighbours 8 I at 3.31–3.45 Å
I ×8; neighbours 2 La at 3.34–3.38 Å, 2 Sm at 3.36–3.43 Å
I ×8; neighbours 2 La at 3.28–3.30 Å, 2 Sm at 3.31–3.45 Å
Volume 225.2 Å³ per formula unit, formation energy -1.736 eV/atom

La5Sn3I
Space group P6_3/mcm (No. 193), 18 atoms in the conventional cell
Cell: a = 9.695 Å, c = 7.032 Å
La ×6; neighbours 2 I at 3.20 Å, 5 Sn at 3.28–3.67 Å, 4 La at 3.96 Å
La ×4; neighbours 6 Sn at 3.49 Å, 8 La at 3.52–3.96 Å
Sn ×6; neighbours 9 La at 3.28–3.67 Å
I ×2; neighbours 6 La at 3.20 Å
Volume 286.2 Å³ per formula unit, formation energy -1.009 eV/atom

SrLaI5
Space group P2_1/m (No. 11), 14 atoms in the conventional cell
Cell: a = 8.329 Å, b = 4.539 Å, c = 14.924 Å, β = 92.40 °
Sr ×2; neighbours 7 I at 3.23–3.61 Å
La ×2; neighbours 8 I at 3.26–3.40 Å
I ×2; neighbours 2 La at 3.26 Å, 1 Sr at 3.45 Å
I ×2; neighbours 3 La at 3.26–3.37 Å
I ×2; neighbours 3 Sr at 3.23–3.31 Å
I ×2; neighbours 2 La at 3.32 Å, 1 Sr at 3.61 Å
I ×2; neighbours 2 Sr at 3.25 Å, 1 La at 3.40 Å
Volume 281.9 Å³ per formula unit, formation energy -1.789 eV/atom

Sr9La5I33
Space group P-1 (No. 2), 94 atoms in the conventional cell
Cell: a = 12.730 Å, b = 12.843 Å, c = 24.115 Å, α = 99.52 °, β = 100.07 °, γ = 109.56 °
Sr ×2; neighbours 10 I at 3.42–3.75 Å
Sr ×2; neighbours 10 I at 3.46–4.03 Å
Sr ×2; neighbours 9 I at 3.28–4.18 Å
Sr ×2; neighbours 10 I at 3.37–3.93 Å
Sr ×2; neighbours 7 I at 3.24–3.50 Å
Sr ×2; neighbours 10 I at 3.48–3.71 Å
Sr ×2; neighbours 9 I at 3.39–4.05 Å
Sr ×2; neighbours 7 I at 3.22–3.45 Å
Sr ×2; neighbours 10 I at 3.40–4.13 Å
La ×2; neighbours 9 I at 3.19–3.55 Å
La ×2; neighbours 9 I at 3.22–3.59 Å
La ×2; neighbours 8 I at 3.20–3.43 Å
La ×2; neighbours 8 I at 3.22–3.41 Å
La ×2; neighbours 8 I at 3.22–3.35 Å
I ×2; neighbours 1 La at 3.21 Å, 2 Sr at 3.30–3.42 Å
I ×2; neighbours 2 Sr at 3.41–3.58 Å, 2 La at 3.42–3.43 Å
I ×2; neighbours 1 La at 3.22 Å, 3 Sr at 3.36–4.03 Å
I ×2; neighbours 1 La at 3.23 Å, 3 Sr at 3.28–3.77 Å
I ×2; neighbours 2 La at 3.22–3.26 Å, 1 Sr at 3.47 Å
I ×2; neighbours 1 La at 3.39 Å, 3 Sr at 3.50–3.73 Å
I ×2; neighbours 2 La at 3.20–3.27 Å, 1 Sr at 3.48 Å
I ×2; neighbours 2 La at 3.43 Å, 1 Sr at 4.18 Å
I ×2; neighbours 1 La at 3.36 Å, 3 Sr at 3.39–3.93 Å
I ×2; neighbours 1 La at 3.19 Å, 2 Sr at 3.33–3.37 Å
I ×2; neighbours 2 La at 3.40–3.55 Å, 2 Sr at 3.44–3.60 Å
I ×2; neighbours 3 Sr at 3.24–3.82 Å, 1 La at 3.42 Å
I ×2; neighbours 2 La at 3.23–3.25 Å, 1 Sr at 3.46 Å
I ×2; neighbours 4 Sr at 3.44–3.51 Å
I ×2; neighbours 2 La at 3.25–3.28 Å, 2 Sr at 3.75–3.98 Å
I ×2; neighbours 4 Sr at 3.22–3.52 Å
I ×2; neighbours 1 La at 3.22 Å, 3 Sr at 3.42–3.71 Å
I ×2; neighbours 4 Sr at 3.40–3.57 Å
I ×2; neighbours 2 La at 3.23–3.30 Å, 2 Sr at 3.56–4.05 Å
I ×2; neighbours 3 Sr at 3.24–3.56 Å, 1 La at 3.33 Å
I ×2; neighbours 1 La at 3.27 Å, 3 Sr at 3.43–3.49 Å
I ×2; neighbours 3 Sr at 3.33–3.54 Å, 1 La at 3.35 Å
I ×2; neighbours 3 Sr at 3.24–3.59 Å, 1 La at 3.44 Å
I ×2; neighbours 2 La at 3.22–3.29 Å, 1 Sr at 3.39 Å
I ×2; neighbours 2 La at 3.28–3.32 Å, 2 Sr at 3.56–4.13 Å
I ×2; neighbours 2 La at 3.26–3.59 Å, 2 Sr at 3.45–3.73 Å
I ×2; neighbours 1 La at 3.29 Å, 3 Sr at 3.58–3.61 Å
I ×2; neighbours 2 La at 3.23–3.28 Å, 1 Sr at 3.58 Å
I ×2; neighbours 3 Sr at 3.24–3.60 Å, 1 La at 3.29 Å
I ×2; neighbours 1 La at 3.24 Å, 3 Sr at 3.58–3.69 Å
I ×2; neighbours 2 La at 3.26–3.41 Å, 2 Sr at 3.40–3.83 Å
I ×2; neighbours 4 Sr at 3.40–3.58 Å
I ×2; neighbours 3 Sr at 3.22–3.64 Å, 1 La at 3.30 Å
Volume 1775.0 Å³ per formula unit, formation energy -1.819 eV/atom

La2TeI2
Space group R-3m (No. 166), 15 atoms in the conventional cell
Cell: a = 4.488 Å, c = 32.246 Å
La ×6; neighbours 3 Te at 3.13 Å, 3 I at 3.28 Å
Te ×3; neighbours 6 La at 3.13 Å
I ×6; neighbours 3 La at 3.28 Å
Volume 187.5 Å³ per formula unit, formation energy -1.685 eV/atom

LiI
Space group P6_3mc (No. 186), 4 atoms in the conventional cell
Cell: a = 4.492 Å, c = 7.242 Å
Li ×2; neighbours 4 I at 2.74 Å
I ×2; neighbours 4 Li at 2.74 Å
Volume 63.3 Å³ per formula unit, formation energy -1.410 eV/atom

LiI
Space group Fm-3m (No. 225), 8 atoms in the conventional cell
Cell: a = 5.922 Å
Li ×4; neighbours 6 I at 2.96 Å
I ×4; neighbours 6 Li at 2.96 Å
Volume 51.9 Å³ per formula unit, formation energy -1.406 eV/atom

LiI
Space group P6_3/mmc (No. 194), 4 atoms in the conventional cell
Cell: a = 4.163 Å, c = 6.892 Å
Li ×2; neighbours 6 I at 2.96 Å
I ×2; neighbours 6 Li at 2.96 Å
Volume 51.7 Å³ per formula unit, formation energy -1.402 eV/atom


Li7N2I
Space group Cm (No. 8), 40 atoms in the conventional cell
Cell: a = 15.373 Å, b = 6.468 Å, c = 8.944 Å, β = 123.94 °
Li ×2; neighbours 3 Li at 2.91–3.14 Å
Li ×2; neighbours 3 Li at 2.90–3.19 Å
Li ×4; neighbours 1 N at 2.02 Å, 1 I at 2.82 Å, 1 Li at 2.84 Å
Li ×2; neighbours 1 N at 1.95 Å, 3 Li at 2.91–3.01 Å
Li ×2; neighbours 2 N at 2.19 Å, 2 Li at 2.82 Å
Li ×4; neighbours 1 N at 1.97 Å, 4 Li at 2.80–3.14 Å
Li ×4; neighbours 2 N at 2.08–2.24 Å, 1 Li at 2.73 Å
Li ×4; neighbours 1 N at 1.96 Å, 1 I at 2.84 Å, 3 Li at 3.01–3.19 Å
Li ×2; neighbours 1 N at 2.01 Å, 5 Li at 2.73–2.90 Å, 1 I at 2.80 Å
Li ×2; neighbours 2 N at 1.98 Å, 2 Li at 2.80 Å
I ×2; neighbours 5 Li at 2.80–2.84 Å
I ×2; neighbours 4 N at 1.87–1.90 Å
N ×4; neighbours 1 I at 1.89 Å, 4 Li at 1.97–2.19 Å
N ×2; neighbours 1 I at 1.87 Å, 3 Li at 1.95 Å
N ×2; neighbours 1 I at 1.90 Å, 5 Li at 2.01–2.24 Å
Volume 184.5 Å³ per formula unit, formation energy 0.004 eV/atom

---

Li24N5I10
Space group P1 (No. 1), 39 atoms in the conventional cell
Cell: a = 8.407 Å, b = 8.743 Å, c = 13.003 Å, α = 108.96 °, β = 107.73 °, γ = 90.12 °
Li ×1; neighbours 1 N at 1.88 Å, 2 I at 2.63–2.80 Å
Li ×1; neighbours 1 N at 1.93 Å, 3 I at 2.83–3.00 Å
Li ×1; neighbours 1 N at 1.93 Å, 3 I at 2.84–3.07 Å
Li ×1; neighbours 1 N at 1.86 Å, 2 I at 2.69 Å
Li ×1; neighbours 1 N at 1.93 Å, 3 I at 2.78–3.18 Å
Li ×1; neighbours 2 N at 1.95–2.05 Å, 1 I at 3.38 Å
Li ×1; neighbours 1 N at 1.95 Å, 3 I at 2.87–3.15 Å
Li ×1; neighbours 2 N at 1.96–2.07 Å, 1 I at 3.36 Å
Li ×1; neighbours 1 N at 1.88 Å, 2 I at 2.74 Å
Li ×1; neighbours 1 N at 1.88 Å, 2 I at 2.75 Å
Li ×1; neighbours 1 N at 1.93 Å, 3 I at 2.83–3.05 Å
Li ×1; neighbours 1 N at 1.93 Å, 3 I at 2.75–3.39 Å
Li ×1; neighbours 1 N at 1.92 Å, 3 I at 2.80–3.20 Å
Li ×1; neighbours 1 N at 1.88 Å, 2 I at 2.64–2.85 Å
Li ×1; neighbours 1 N at 1.88 Å, 2 I at 2.65–2.86 Å
Li ×1; neighbours 1 N at 1.90 Å, 3 I at 2.74–2.93 Å
Li ×1; neighbours 2 N at 1.95–2.06 Å, 1 I at 3.32 Å
Li ×1; neighbours 1 N at 1.94 Å, 3 I at 2.82–3.11 Å
Li ×1; neighbours 2 N at 1.96–2.08 Å
Li ×1; neighbours 1 N at 1.94 Å, 3 I at 2.81–3.05 Å
Li ×1; neighbours 1 N at 1.92 Å, 3 I at 2.81–3.04 Å
Li ×1; neighbours 1 N at 1.93 Å, 3 I at 2.84–2.94 Å
Li ×1; neighbours 1 N at 1.88 Å, 2 I at 2.73–2.77 Å
Li ×1; neighbours 1 N at 1.88 Å, 2 I at 2.67–2.79 Å
I ×1; neighbours 5 Li at 2.63–3.36 Å
I ×1; neighbours 6 Li at 2.75–2.90 Å
I ×1; neighbours 6 Li at 2.67–3.38 Å
I ×1; neighbours 6 Li at 2.80–2.84 Å
I ×1; neighbours 5 Li at 2.85–3.08 Å
I ×1; neighbours 7 Li at 2.93–3.18 Å
I ×1; neighbours 5 Li at 2.77–3.20 Å
I ×1; neighbours 6 Li at 2.79–3.39 Å
I ×1; neighbours 5 Li at 2.74–3.07 Å
I ×1; neighbours 4 Li at 2.70–2.88 Å
N ×1; neighbours 6 Li at 1.88–2.06 Å
N ×1; neighbours 6 Li at 1.88–2.05 Å
N ×1; neighbours 6 Li at 1.88–2.08 Å
N ×1; neighbours 6 Li at 1.86–2.07 Å
N ×1; neighbours 4 Li at 1.95 Å
Volume 855.6 Å³ per formula unit, formation energy -0.867 eV/atom

---

LiIO3
Space group P4_2/n (No. 86), 40 atoms in the conventional cell
Cell: a = 9.696 Å, c = 6.105 Å
Li ×8; neighbours 4 O at 1.92–1.96 Å
I ×8; neighbours 3 O at 1.80 Å
O ×8; neighbours 1 I at 1.80 Å, 1 Li at 1.96 Å
O ×8; neighbours 1 I at 1.80 Å, 1 Li at 1.95 Å
O ×8; neighbours 1 I at 1.80 Å, 2 Li at 1.92 Å
Volume 71.7 Å³ per formula unit, formation energy -1.056 eV/atom